# Relaxed crystal structures (computed, ±1.2 kcal/mol per atom)

Na6Mg4Y4SiS11O48
Space group P1 (No. 1), 222 atoms in the conventional cell
Cell: a = 8.824 Å, b = 15.287 Å, c = 22.624 Å, α = 89.91 °, β = 89.95 °, γ = 89.97 °
Na: neighbours 5 to 8 O at 2.26–3.03 Å
Y: neighbours 6 to 7 O at 2.05–3.18 Å
Mg: neighbours 6 O at 1.92–2.27 Å
Si: neighbours 4 O at 1.60–1.64 Å
S: neighbours 4 O at 1.44–1.50 Å
O: neighbours 0 to 1 S at 1.44–1.50 Å, 0 to 2 Y at 2.05–3.18 Å, 0 to 1 Mg at 1.92–2.27 Å, 0 to 3 Na at 2.26–3.03 Å, 0 to 1 Si at 1.60–1.64 Å
Volume 1017.3 Å³ per formula unit, formation energy -4031 kcal/mol

Na3PbBP4O16
Space group P1 (No. 1), 50 atoms in the conventional cell
Cell: a = 6.836 Å, b = 6.887 Å, c = 14.014 Å, α = 99.15 °, β = 99.55 °, γ = 91.57 °
Na ×1 at 0.0979 0.2882 0.1259; neighbours 7 O at 2.27–2.83 Å
Na ×1 at 0.8693 0.9653 0.6418; neighbours 6 O at 2.33–2.82 Å
Na ×1 at 0.5928 0.1961 0.8607; neighbours 6 O at 2.40–2.58 Å
Na ×1 at 0.8739 0.6929 0.8636; neighbours 8 O at 2.35–3.00 Å
Na ×1 at 0.5764 0.2685 0.3502; neighbours 8 O at 2.45–2.76 Å
Na ×1 at 0.1355 0.9824 0.4009; neighbours 6 O at 2.31–2.87 Å
B ×1 at 0.8028 0.6021 0.2705; neighbours 4 O at 1.45–1.48 Å
B ×1 at 0.1824 0.3893 0.7402; neighbours 4 O at 1.45–1.47 Å
P ×1 at 0.1478 0.4954 0.3752; neighbours 4 O at 1.49–1.55 Å
P ×1 at 0.6088 0.8409 0.3885; neighbours 4 O at 1.49–1.57 Å
P ×1 at 0.0605 0.1773 0.8629; neighbours 4 O at 1.49–1.59 Å
P ×1 at 0.3598 0.7001 0.8744; neighbours 4 O at 1.49–1.56 Å
P ×1 at 0.8623 0.4967 0.6273; neighbours 4 O at 1.49–1.67 Å
P ×1 at 0.4288 0.2057 0.6223; neighbours 4 O at 1.48–1.67 Å
P ×1 at 0.9274 0.7782 0.1307; neighbours 4 O at 1.49–1.56 Å
P ×1 at 0.6094 0.3085 0.1307; neighbours 4 O at 1.49–1.57 Å
Pb ×1 at 0.3883 0.8041 0.1311; neighbours 7 O at 2.34–2.86 Å
Pb ×1 at 0.3719 0.7252 0.6177; neighbours 9 O at 2.30–3.06 Å
O ×1 at 0.2697 0.7728 0.9625; neighbours 1 P at 1.49 Å, 1 Pb at 2.34 Å, 1 Na at 2.82 Å
O ×1 at 0.1579 0.1858 0.9703; neighbours 1 P at 1.53 Å, 1 Na at 2.29 Å
O ×1 at 0.2951 0.6241 0.4510; neighbours 1 P at 1.49 Å, 1 Pb at 2.30 Å, 1 Na at 2.87 Å
O ×1 at 0.6344 0.8380 0.4986; neighbours 1 P at 1.53 Å, 1 Na at 2.38 Å, 1 Pb at 2.82 Å
O ×1 at 0.7089 0.2239 0.0423; neighbours 1 P at 1.55 Å, 2 Na at 2.51–2.72 Å
O ×1 at 0.7947 0.8143 0.0343; neighbours 1 P at 1.56 Å, 1 Na at 2.56 Å
O ×1 at 0.7242 0.3310 0.5400; neighbours 1 O at 1.46 Å, 1 P at 1.67 Å, 1 Na at 2.65 Å
O ×1 at 0.5119 0.3284 0.5420; neighbours 1 O at 1.46 Å, 1 P at 1.67 Å, 1 Na at 2.76 Å, 1 Pb at 3.01 Å
O ×1 at 0.9976 0.6373 0.3323; neighbours 1 B at 1.45 Å, 1 P at 1.55 Å, 1 Na at 2.51 Å
O ×1 at 0.6438 0.6342 0.3298; neighbours 1 B at 1.47 Å, 1 P at 1.57 Å, 1 Na at 2.62 Å
O ×1 at 0.2239 0.2447 0.8049; neighbours 1 B at 1.45 Å, 1 P at 1.59 Å, 1 Na at 2.56 Å
O ×1 at 0.1885 0.5919 0.7938; neighbours 1 B at 1.47 Å, 1 P at 1.56 Å, 1 Na at 2.57 Å
O ×1 at 0.9842 0.3451 0.6818; neighbours 1 B at 1.46 Å, 1 P at 1.57 Å, 1 Na at 2.65 Å
O ×1 at 0.3350 0.3858 0.6774; neighbours 1 B at 1.47 Å, 1 P at 1.57 Å, 1 Pb at 2.62 Å
O ×1 at 0.7850 0.7496 0.2043; neighbours 1 B at 1.48 Å, 1 P at 1.56 Å, 1 Pb at 2.79 Å
O ×1 at 0.7775 0.4006 0.2184; neighbours 1 B at 1.45 Å, 1 P at 1.57 Å, 2 Na at 2.73–2.79 Å
O ×1 at 0.7943 0.9824 0.3994; neighbours 1 P at 1.55 Å, 2 Na at 2.33–2.61 Å
O ×1 at 0.0449 0.3186 0.4049; neighbours 1 P at 1.54 Å, 1 Na at 2.41 Å
O ×1 at 0.5376 0.5682 0.8882; neighbours 1 P at 1.54 Å, 2 Na at 2.53–2.58 Å
O ×1 at 0.9215 0.3445 0.8819; neighbours 1 P at 1.53 Å, 2 Na at 2.40–2.48 Å
O ×1 at 0.2689 0.0580 0.5660; neighbours 1 P at 1.50 Å, 1 Na at 2.31 Å, 1 Pb at 2.59 Å
O ×1 at 0.9953 0.6166 0.5817; neighbours 1 P at 1.50 Å, 1 Pb at 2.61 Å, 1 Na at 2.63 Å
O ×1 at 0.4993 0.4663 0.0835; neighbours 1 P at 1.51 Å, 1 Pb at 2.49 Å
O ×1 at 0.0642 0.6135 0.1214; neighbours 1 P at 1.49 Å, 1 Na at 2.27 Å, 1 Pb at 2.52 Å
O ×1 at 0.4264 0.9229 0.3389; neighbours 1 P at 1.49 Å, 2 Na at 2.32–2.54 Å, 1 Pb at 2.86 Å
O ×1 at 0.2399 0.3676 0.2963; neighbours 1 P at 1.53 Å, 2 Na at 2.39–2.45 Å
O ×1 at 0.4697 0.8540 0.8322; neighbours 1 P at 1.53 Å, 2 Na at 2.43–3.00 Å, 1 Pb at 2.95 Å
O ×1 at 0.9656 0.9843 0.8109; neighbours 1 P at 1.49 Å, 2 Na at 2.33–2.35 Å
O ×1 at 0.5938 0.1281 0.6855; neighbours 1 P at 1.48 Å, 2 Na at 2.34–2.43 Å, 1 Pb at 3.06 Å
O ×1 at 0.7260 0.6080 0.6859; neighbours 1 P at 1.49 Å, 2 Na at 2.50–2.82 Å, 1 Pb at 2.65 Å
O ×1 at 0.4891 0.1622 0.1679; neighbours 1 P at 1.49 Å, 1 Pb at 2.49 Å, 2 Na at 2.51–2.83 Å
O ×1 at 0.0354 0.9803 0.1569; neighbours 1 P at 1.52 Å, 1 Na at 2.27 Å, 1 Pb at 2.78 Å
Volume 320.7 Å³ per formula unit, formation energy -1185 kcal/mol

SrMg14C
Space group P1 (No. 1), 16 atoms in the conventional cell
Cell: a = 6.237 Å, b = 6.300 Å, c = 10.168 Å, α = 74.29 °, β = 89.56 °, γ = 76.72 °
Sr ×1 at 0.0050 0.2448 0.7918; neighbours 17 Mg at 3.37–4.17 Å
Mg ×1 at 0.5194 0.2774 0.9420; neighbours 9 Mg at 3.00–3.39 Å, 2 Sr at 3.37–3.63 Å
Mg ×1 at 0.6248 0.0183 0.3781; neighbours 12 Mg at 2.95–3.52 Å
Mg ×1 at 0.6097 0.7810 0.9012; neighbours 10 Mg at 3.08–3.27 Å, 3 Sr at 4.11–4.17 Å
Mg ×1 at 0.6806 0.5117 0.3908; neighbours 1 C at 2.19 Å, 11 Mg at 3.08–3.46 Å
Mg ×1 at 0.1349 0.6750 0.9145; neighbours 8 Mg at 2.95–3.38 Å, 2 Sr at 3.37–3.52 Å
Mg ×1 at 0.1392 0.6236 0.4239; neighbours 1 C at 2.17 Å, 11 Mg at 2.98–3.52 Å, 1 Sr at 4.05 Å
Mg ×1 at 0.1077 0.1361 0.4254; neighbours 1 C at 2.18 Å, 10 Mg at 3.04–3.36 Å, 1 Sr at 3.99 Å
Mg ×1 at 0.8669 0.3387 0.1376; neighbours 1 C at 2.18 Å, 11 Mg at 3.08–3.43 Å, 1 Sr at 3.78 Å
Mg ×1 at 0.4946 0.1993 0.6303; neighbours 9 Mg at 3.00–3.36 Å, 2 Sr at 3.45–3.70 Å
Mg ×1 at 0.3147 0.4312 0.1963; neighbours 1 C at 2.21 Å, 11 Mg at 2.95–3.43 Å
Mg ×1 at 0.4184 0.7001 0.6458; neighbours 11 Mg at 3.06–3.39 Å, 1 Sr at 4.10 Å
Mg ×1 at 0.3296 0.9381 0.1457; neighbours 10 Mg at 3.00–3.46 Å, 1 Sr at 3.91 Å
Mg ×1 at 0.8929 0.8226 0.6393; neighbours 8 Mg at 2.95–3.22 Å, 2 Sr at 3.45–3.62 Å
Mg ×1 at 0.8706 0.8248 0.1489; neighbours 1 C at 2.22 Å, 11 Mg at 3.07–3.36 Å, 1 Sr at 4.08 Å
C ×1 at 0.9910 0.4773 0.2883; neighbours 6 Mg at 2.17–2.22 Å
Volume 373.7 Å³ per formula unit, formation energy 25 kcal/mol

Na2TaNbSi3O12
Space group P1 (No. 1), 114 atoms in the conventional cell
Cell: a = 8.828 Å, b = 8.868 Å, c = 22.013 Å, α = 89.35 °, β = 89.99 °, γ = 60.15 °
Na: neighbours 6 to 8 O at 2.37–2.79 Å
Ta: neighbours 6 O at 1.90–2.03 Å
Nb: neighbours 6 O at 1.89–2.03 Å
Si: neighbours 4 O at 1.61–1.64 Å
O: neighbours 1 Si at 1.61–1.64 Å, 0 to 1 Nb at 1.89–2.03 Å, 0 to 2 Na at 2.37–2.79 Å, 0 to 1 Ta at 1.90–2.03 Å
Volume 249.1 Å³ per formula unit, formation energy -1298 kcal/mol

MgAl4Ti2O10
Space group Cm (No. 8), 34 atoms in the conventional cell
Cell: a = 9.935 Å, b = 3.554 Å, c = 10.305 Å, β = 102.08 °
Mg ×2 at 0.9914 0.5000 0.0122; neighbours 6 O at 1.97–2.20 Å
Ti ×2 at 0.6628 0.5000 0.8732; neighbours 6 O at 1.94–2.69 Å
Ti ×2 at 0.8700 0.0000 0.4421; neighbours 6 O at 1.89–2.36 Å
Al ×2 at 0.6533 0.5000 0.5639; neighbours 5 O at 1.79–1.97 Å
Al ×2 at 0.6447 0.5000 0.2705; neighbours 5 O at 1.76–1.98 Å
Al ×2 at 0.8610 0.0000 0.7221; neighbours 5 O at 1.75–1.97 Å
Al ×2 at 0.8114 0.0000 0.1003; neighbours 5 O at 1.83–1.91 Å
O ×2 at 0.5517 0.5000 0.3985; neighbours 2 Al at 1.76–1.79 Å, 1 Ti at 1.95 Å
O ×2 at 0.5000 0.5000 0.1353; neighbours 2 Al at 1.78–1.83 Å, 2 Mg at 2.17 Å
O ×2 at 0.7805 0.5000 0.7388; neighbours 3 Al at 1.97 Å, 1 Ti at 1.99 Å
O ×2 at 0.8049 0.5000 0.4132; neighbours 2 Ti at 1.89 Å, 1 Al at 1.93 Å
O ×2 at 0.8055 0.5000 0.0552; neighbours 2 Al at 1.83 Å, 1 Mg at 1.99 Å, 1 Ti at 2.10 Å
O ×2 at 0.6643 0.0000 0.9482; neighbours 1 Al at 1.91 Å, 2 Ti at 1.94 Å, 1 Mg at 1.97 Å
O ×2 at 0.7170 0.0000 0.5728; neighbours 3 Al at 1.87 Å, 1 Ti at 2.23 Å
O ×2 at 0.7156 0.0000 0.2342; neighbours 3 Al at 1.83–1.98 Å, 1 Ti at 2.36 Å
O ×2 at 0.9602 0.0000 0.8838; neighbours 1 Al at 1.75 Å, 1 Ti at 2.04 Å, 2 Mg at 2.20 Å
O ×2 at 0.9962 0.0000 0.6312; neighbours 2 Al at 1.79–1.84 Å, 2 Ti at 2.08–2.69 Å
Volume 177.9 Å³ per formula unit, formation energy -1247 kcal/mol

Ba2Pb
Space group Pnma (No. 62), 12 atoms in the conventional cell
Cell: a = 8.590 Å, b = 5.659 Å, c = 10.613 Å
Ba ×4 at 0.0191 0.2500 0.3171; neighbours 5 Pb at 3.61–4.15 Å, 10 Ba at 4.10–4.82 Å
Ba ×4 at 0.3401 0.7500 0.4214; neighbours 4 Pb at 3.47–3.56 Å, 8 Ba at 4.10–4.37 Å
Pb ×4 at 0.2471 0.2500 0.6025; neighbours 9 Ba at 3.47–4.15 Å
Volume 129.0 Å³ per formula unit, formation energy -48 kcal/mol